Crystal structures (computed, ±0.05 eV per atom)

### Na6CuO4
Space group Cc (No. 9), 44 atoms in the conventional cell
Cell: a = 7.427 Å, b = 13.211 Å, c = 5.784 Å, β = 92.70 °
Na ×4 at 0.7149 0.5725 0.4613; neighbours 4 O at 2.32–2.66 Å
Na ×4 at 0.2007 0.7299 0.1255; neighbours 6 O at 2.28–2.99 Å
Na ×4 at 0.5076 0.9610 0.6435; neighbours 5 O at 2.34–2.73 Å
Na ×4 at 0.5012 0.6408 0.9597; neighbours 4 O at 2.32–2.44 Å
Na ×4 at 0.8042 0.7322 0.1190; neighbours 6 O at 2.35–2.84 Å
Na ×4 at 0.2894 0.5732 0.4660; neighbours 4 O at 2.27–2.46 Å
Cu ×4 at 0.0031 0.6644 0.7355; neighbours 4 O at 1.93–2.03 Å
O ×4 at 0.2139 0.5855 0.8457; neighbours 1 Cu at 1.96 Å, 7 Na at 2.27–2.84 Å
O ×4 at 0.0160 0.6764 0.4044; neighbours 1 Cu at 1.93 Å, 8 Na at 2.28–2.99 Å
O ×4 at 0.4931 0.6897 0.3456; neighbours 1 Cu at 2.03 Å, 7 Na at 2.29–2.77 Å
O ×4 at 0.2892 0.9077 0.3648; neighbours 1 Cu at 2.03 Å, 7 Na at 2.32–2.79 Å
Volume 141.7 Å³ per formula unit, formation energy -14.45 eV per formula unit

---

### Cs2KTlI6
Space group Fm-3m (No. 225), 40 atoms in the conventional cell
Cell: a = 12.341 Å
Cs ×8 at 0.7500 0.7500 0.7500; neighbours 12 I at 4.37 Å
K ×4 at 0.5000 0.0000 0.0000; neighbours 6 I at 3.25 Å
Tl ×4 at 0.5000 0.5000 0.0000; neighbours 6 I at 2.92 Å
I ×24 at 0.2367 0.0000 0.0000; neighbours 1 Tl at 2.92 Å, 1 K at 3.25 Å, 4 Cs at 4.37 Å
Volume 469.9 Å³ per formula unit, formation energy -11.24 eV per formula unit

---

### LaVN3
Space group P1 (No. 1), 10 atoms in the conventional cell
Cell: a = 3.619 Å, b = 5.929 Å, c = 6.167 Å, α = 105.02 °, β = 95.66 °, γ = 91.29 °
La ×1 at 0.5501 0.7826 0.2829; neighbours 11 N at 2.50–3.37 Å
La ×1 at 0.6132 0.3369 0.7340; neighbours 9 N at 2.48–3.41 Å
V ×1 at 0.1416 0.8201 0.7555; neighbours 5 N at 1.72–2.01 Å
V ×1 at 0.0844 0.2822 0.2454; neighbours 5 N at 1.72–2.09 Å
N ×1 at 0.9705 0.9440 0.0556; neighbours 1 N at 1.43 Å, 2 V at 1.97–2.05 Å, 2 La at 2.50–2.74 Å
N ×1 at 0.6725 0.8275 0.8919; neighbours 1 N at 1.43 Å, 2 V at 1.96–2.01 Å, 3 La at 2.57–3.41 Å
N ×1 at 0.0912 0.4585 0.0633; neighbours 1 V at 1.72 Å, 4 La at 2.48–2.95 Å
N ×1 at 0.5536 0.2226 0.3101; neighbours 2 V at 1.77–2.04 Å, 3 La at 2.51–3.37 Å
N ×1 at 0.1048 0.5369 0.5521; neighbours 2 V at 1.81–2.09 Å, 4 La at 2.54–3.10 Å
N ×1 at 0.1032 0.0136 0.5908; neighbours 1 V at 1.72 Å, 4 La at 2.55–2.73 Å
Volume 63.5 Å³ per formula unit, formation energy -5.08 eV per formula unit

---

### Tb4Ni10Ga21
Space group C2/m (No. 12), 70 atoms in the conventional cell
Cell: a = 20.713 Å, b = 4.064 Å, c = 15.294 Å, β = 124.76 °
Tb ×4 at 0.3801 0.5000 0.6672; neighbours 11 Ga at 2.86–3.40 Å, 7 Ni at 2.99–3.65 Å, 2 Tb at 4.06 Å
Tb ×4 at 0.7293 0.5000 0.8239; neighbours 11 Ga at 2.86–3.41 Å, 7 Ni at 3.07–3.61 Å, 2 Tb at 4.06 Å
Ga ×4 at 0.4598 0.0000 0.6317; neighbours 3 Ni at 2.44–2.58 Å, 5 Ga at 2.58–2.99 Å, 2 Tb at 2.86 Å
Ga ×4 at 0.8000 0.0000 0.9969; neighbours 4 Ni at 2.48–2.61 Å, 5 Ga at 2.79–2.94 Å, 3 Tb at 2.98–3.13 Å
Ga ×4 at 0.7025 0.0000 0.5030; neighbours 3 Ni at 2.47–2.50 Å, 4 Ga at 2.65–2.87 Å, 3 Tb at 2.96–3.05 Å
Ga ×4 at 0.3829 0.5000 0.4471; neighbours 3 Ni at 2.34–2.52 Å, 2 Ga at 2.90 Å, 2 Tb at 3.40 Å
Ga ×4 at 0.6141 0.0000 0.7037; neighbours 3 Ni at 2.47–2.58 Å, 5 Ga at 2.63–2.96 Å, 2 Tb at 2.86 Å
Ga ×4 at 0.7513 0.0000 0.7052; neighbours 3 Ni at 2.45–2.51 Å, 4 Ga at 2.65–2.91 Å, 3 Tb at 2.93–3.04 Å
Ga ×4 at 0.6013 0.0000 0.9986; neighbours 4 Ni at 2.36–2.44 Å, 5 Ga at 2.73–2.85 Å, 1 Tb at 2.97 Å
Ga ×4 at 0.4941 0.5000 0.9097; neighbours 4 Ni at 2.51–2.71 Å, 6 Ga at 2.63–2.89 Å, 1 Tb at 3.06 Å
Ga ×4 at 0.4351 0.5000 0.2045; neighbours 5 Ni at 2.51–2.57 Å, 6 Ga at 2.79–2.99 Å, 2 Tb at 3.15–3.18 Å
Ga ×2 at 0.5000 0.0000 0.5000; neighbours 4 Ni at 2.47 Å, 8 Ga at 2.58–2.90 Å
Ga ×4 at 0.8739 0.5000 0.8060; neighbours 4 Ni at 2.50–2.56 Å, 5 Ga at 2.73–2.91 Å, 3 Tb at 2.99–3.16 Å
Ni ×4 at 0.4985 0.0000 0.8153; neighbours 7 Ga at 2.36–2.57 Å, 1 Ni at 2.72 Å, 2 Tb at 2.99 Å
Ni ×4 at 0.8675 0.0000 0.8958; neighbours 8 Ga at 2.44–2.71 Å, 3 Tb at 3.15–3.65 Å
Ni ×4 at 0.2501 0.5000 0.3849; neighbours 7 Ga at 2.34–2.56 Å, 4 Tb at 3.10–3.55 Å
Ni ×4 at 0.6530 0.0000 0.8893; neighbours 7 Ga at 2.44–2.56 Å, 1 Ni at 2.72 Å, 3 Tb at 3.07–3.60 Å
Ni ×4 at 0.4762 0.5000 0.3942; neighbours 9 Ga at 2.47–2.58 Å, 1 Ni at 2.79 Å, 2 Tb at 3.60–3.61 Å
Volume 528.9 Å³ per formula unit, formation energy -20.51 eV per formula unit

---

### LiNi2O3
Space group C2/c (No. 15), 48 atoms in the conventional cell
Cell: a = 5.023 Å, b = 8.645 Å, c = 9.531 Å, β = 99.81 °
Li ×4 at 0.5000 0.7515 0.2500; neighbours 6 O at 2.03–2.22 Å
Li ×4 at 0.0000 0.9096 0.2500; neighbours 6 O at 2.02–2.23 Å
Ni ×8 at 0.2486 0.0835 0.5000; neighbours 6 O at 2.02–2.08 Å
Ni ×4 at 0.5000 0.0835 0.2500; neighbours 6 O at 2.03–2.13 Å
Ni ×4 at 0.2500 0.2500 0.0000; neighbours 6 O at 1.88–1.94 Å
O ×8 at 0.3608 0.5950 0.3828; neighbours 4 Ni at 1.89–2.08 Å, 2 Li at 2.06–2.23 Å
O ×8 at 0.3701 0.9097 0.3814; neighbours 4 Ni at 1.94–2.13 Å, 2 Li at 2.03–2.06 Å
O ×8 at 0.4055 0.2474 0.3861; neighbours 4 Ni at 1.88–2.05 Å, 2 Li at 2.02–2.22 Å
Volume 51.0 Å³ per formula unit, formation energy -8.69 eV per formula unit

---

### Ni2Ta4N
Space group Fd-3m (No. 227), 112 atoms in the conventional cell, origin choice 2
Cell: a = 11.532 Å
Ta ×16 at 0.5000 0.2500 0.2500; neighbours 6 Ni at 2.48 Å, 12 Ta at 3.00–4.08 Å
Ta ×48 at 0.3750 0.3750 0.6912; neighbours 2 N at 2.15 Å, 4 Ni at 2.76–3.02 Å, 6 Ta at 3.00 Å
Ni ×32 at 0.7941 0.9559 0.4559; neighbours 9 Ta at 2.48–3.02 Å, 3 Ni at 2.64 Å
N ×16 at 0.5000 0.2500 0.7500; neighbours 6 Ta at 2.15 Å
Volume 95.9 Å³ per formula unit, formation energy -4.70 eV per formula unit